Relaxed crystal structures (calculated, from a machine-learned potential, ±0.05 eV per atom)

Ba8CaCu12Y3O24
Space group C2/m (No. 12), 96 atoms in the conventional cell
Cell: a = 15.321 Å, b = 7.663 Å, c = 12.421 Å, β = 107.96 °
Ba ×4; neighbours 8 O at 2.75–2.90 Å
Ba ×4; neighbours 8 O at 2.75–2.91 Å
Ba ×4; neighbours 8 O at 2.76–2.92 Å
Ba ×4; neighbours 8 O at 2.77–2.87 Å
Ca ×2; neighbours 8 O at 2.46 Å
Y ×4; neighbours 8 O at 2.37 Å
Y ×2; neighbours 8 O at 2.37–2.40 Å
Cu ×4; neighbours 2 O at 1.81 Å
Cu ×4; neighbours 2 O at 1.81 Å
Cu ×8; neighbours 5 O at 1.92–2.46 Å
Cu ×8; neighbours 5 O at 1.92–2.46 Å
O ×8; neighbours 2 Cu at 1.81–2.46 Å, 4 Ba at 2.75–2.77 Å
O ×8; neighbours 2 Cu at 1.81–2.46 Å, 4 Ba at 2.75–2.77 Å
O ×8; neighbours 2 Cu at 1.93 Å, 2 Y at 2.38 Å, 2 Ba at 2.90 Å
O ×8; neighbours 2 Cu at 1.92 Å, 1 Y at 2.37 Å, 1 Ca at 2.47 Å, 2 Ba at 2.82–2.87 Å
O ×4; neighbours 2 Cu at 1.93 Å, 2 Y at 2.38–2.40 Å, 2 Ba at 2.89–2.92 Å
O ×4; neighbours 2 Cu at 1.92 Å, 1 Y at 2.37 Å, 1 Ca at 2.46 Å, 2 Ba at 2.83–2.86 Å
O ×4; neighbours 2 Cu at 1.93 Å, 2 Y at 2.38–2.40 Å, 2 Ba at 2.90–2.92 Å
O ×4; neighbours 2 Cu at 1.92 Å, 1 Y at 2.37 Å, 1 Ca at 2.46 Å, 2 Ba at 2.83–2.86 Å
Volume 693.5 Å³ per formula unit, formation energy -103.30 eV per formula unit

---

GdN3O9
Space group P2_1/c (No. 14), 52 atoms in the conventional cell
Cell: a = 10.953 Å, b = 6.173 Å, c = 9.662 Å, β = 93.12 °
Gd ×4; neighbours 10 O at 2.37–2.66 Å
N ×4; neighbours 3 O at 1.23–1.26 Å
N ×4; neighbours 3 O at 1.24–1.26 Å
N ×4; neighbours 3 O at 1.22–1.30 Å
O ×4; neighbours 1 N at 1.26 Å, 1 Gd at 2.46 Å
O ×4; neighbours 1 N at 1.25 Å, 1 Gd at 2.45 Å
O ×4; neighbours 1 N at 1.23 Å, 1 Gd at 2.44 Å
O ×4; neighbours 1 N at 1.26 Å, 1 Gd at 2.45 Å
O ×4; neighbours 1 N at 1.24 Å, 1 Gd at 2.37 Å
O ×4; neighbours 1 N at 1.25 Å, 1 Gd at 2.45 Å
O ×4; neighbours 1 N at 1.30 Å, 2 Gd at 2.45–2.51 Å
O ×4; neighbours 1 N at 1.24 Å, 1 Gd at 2.51 Å
O ×4; neighbours 1 N at 1.22 Å, 1 Gd at 2.66 Å
Volume 163.1 Å³ per formula unit, formation energy -12.96 eV per formula unit

---

Au2Al
Space group I4/mmm (No. 139), 6 atoms in the conventional cell
Cell: a = 3.297 Å, c = 8.774 Å
Al ×2; neighbours 10 Au at 2.70–3.02 Å
Au ×4; neighbours 5 Al at 2.70–3.02 Å, 9 Au at 2.74–3.30 Å
Volume 47.7 Å³ per formula unit, formation energy -0.90 eV per formula unit
Same arrangement of atoms: Zr2Sn

---

KCa4H16Si8O28F
Space group P4/mnc (No. 128), 116 atoms in the conventional cell
Cell: a = 8.901 Å, c = 15.732 Å
K ×2; neighbours 8 O at 2.92 Å
Ca ×8; neighbours 6 O at 2.38–2.48 Å, 1 F at 2.40 Å
Si ×16; neighbours 4 O at 1.59–1.63 Å
H ×16; neighbours 1 O at 0.99 Å
H ×16; neighbours 1 O at 0.97 Å
O ×8; neighbours 2 Si at 1.62 Å
O ×16; neighbours 2 Si at 1.63 Å
O ×16; neighbours 1 Si at 1.59 Å, 2 Ca at 2.38 Å
O ×16; neighbours 2 H at 0.97–0.99 Å, 1 Ca at 2.48 Å, 1 K at 2.92 Å
F ×2; neighbours 4 Ca at 2.40 Å
Volume 623.3 Å³ per formula unit, formation energy -140.37 eV per formula unit

---

MgPrSn2O6
Space group P1 (No. 1), 20 atoms in the conventional cell
Cell: a = 5.508 Å, b = 5.877 Å, c = 7.850 Å, α = 90.74 °, β = 90.07 °, γ = 90.69 °
Pr ×1; neighbours 8 O at 2.37–3.15 Å
Pr ×1; neighbours 8 O at 2.28–3.26 Å
Mg ×1; neighbours 5 O at 1.99–2.32 Å
Mg ×1; neighbours 6 O at 2.02–2.28 Å
Sn ×1; neighbours 5 O at 2.08–2.69 Å
Sn ×1; neighbours 6 O at 1.96–2.23 Å
Sn ×1; neighbours 6 O at 2.00–2.37 Å
Sn ×1; neighbours 6 O at 1.98–2.19 Å
O ×1; neighbours 2 Sn at 2.02–2.22 Å, 1 Mg at 2.25 Å, 1 Pr at 2.33 Å
O ×1; neighbours 2 Sn at 2.08 Å, 1 Mg at 2.32 Å, 1 Pr at 2.38 Å
O ×1; neighbours 2 Sn at 2.07–2.13 Å, 1 Mg at 2.26 Å, 1 Pr at 2.41 Å
O ×1; neighbours 2 Sn at 2.14–2.37 Å, 1 Mg at 2.22 Å, 2 Pr at 2.70–2.80 Å
O ×1; neighbours 2 Sn at 1.98–2.69 Å, 1 Mg at 2.04 Å, 2 Pr at 2.54–2.63 Å
O ×1; neighbours 2 Sn at 2.09–2.19 Å, 1 Mg at 2.10 Å, 1 Pr at 2.38 Å
O ×1; neighbours 2 Sn at 2.00–2.19 Å, 1 Pr at 2.37 Å
O ×1; neighbours 2 Sn at 2.00–2.12 Å, 1 Mg at 2.14 Å, 1 Pr at 2.28 Å
O ×1; neighbours 2 Sn at 2.05–2.13 Å, 1 Mg at 2.28 Å, 1 Pr at 2.43 Å
O ×1; neighbours 1 Sn at 1.99 Å, 1 Mg at 2.02 Å, 2 Pr at 2.48–3.26 Å
O ×1; neighbours 1 Mg at 2.13 Å, 2 Sn at 2.14–2.23 Å, 2 Pr at 2.49–3.15 Å
O ×1; neighbours 2 Sn at 1.96–2.38 Å, 1 Mg at 1.99 Å, 1 Pr at 2.50 Å
Volume 127.0 Å³ per formula unit, formation energy -24.42 eV per formula unit

---

Mg6AlNbO8
Space group P1 (No. 1), 16 atoms in the conventional cell
Cell: a = 4.146 Å, b = 4.329 Å, c = 8.965 Å, α = 86.71 °, β = 88.11 °, γ = 87.50 °
Mg ×1; neighbours 6 O at 1.97–2.17 Å
Mg ×1; neighbours 6 O at 2.07–2.17 Å
Mg ×1; neighbours 5 O at 2.06–2.18 Å
Mg ×1; neighbours 6 O at 2.03–2.17 Å
Mg ×1; neighbours 6 O at 2.00–2.20 Å
Mg ×1; neighbours 5 O at 2.03–2.24 Å
Nb ×1; neighbours 6 O at 2.10–2.39 Å
Al ×1; neighbours 4 O at 1.75–2.30 Å
O ×1; neighbours 5 Mg at 1.97–2.20 Å
O ×1; neighbours 1 Al at 1.97 Å, 5 Mg at 2.06–2.24 Å
O ×1; neighbours 5 Mg at 2.07–2.18 Å, 1 Nb at 2.39 Å
O ×1; neighbours 5 Mg at 2.06–2.17 Å, 1 Nb at 2.34 Å
O ×1; neighbours 2 Al at 1.85–2.30 Å, 1 Mg at 2.05 Å, 2 Nb at 2.20–2.26 Å
O ×1; neighbours 6 Mg at 2.03–2.17 Å
O ×1; neighbours 1 Al at 1.75 Å, 1 Mg at 2.00 Å, 2 Nb at 2.10–2.38 Å
O ×1; neighbours 6 Mg at 2.03–2.18 Å
Volume 160.4 Å³ per formula unit, formation energy -42.54 eV per formula unit

---

CaSmAlO4
Space group I4mm (No. 107), 14 atoms in the conventional cell
Cell: a = 3.649 Å, c = 11.956 Å
Ca ×2; neighbours 9 O at 2.28–2.60 Å
Sm ×2; neighbours 9 O at 2.27–2.60 Å
Al ×2; neighbours 6 O at 1.83–2.08 Å
O ×2; neighbours 1 Al at 2.08 Å, 1 Ca at 2.28 Å, 4 Sm at 2.60 Å
O ×2; neighbours 1 Al at 1.92 Å, 1 Sm at 2.27 Å, 4 Ca at 2.60 Å
O ×4; neighbours 2 Al at 1.83 Å, 2 Sm at 2.47 Å, 2 Ca at 2.52 Å
Volume 79.6 Å³ per formula unit, formation energy -25.10 eV per formula unit
Same arrangement of atoms: CaYAlO4, SrCoSmO4, SrEuAlO4, SrNiEuO4

---

Ba2SnTe5
Space group Pnma (No. 62), 32 atoms in the conventional cell
Cell: a = 6.834 Å, b = 24.173 Å, c = 6.886 Å
Ba ×8; neighbours 9 Te at 3.55–3.66 Å, 5 Ba at 4.74–4.97 Å
Sn ×4; neighbours 4 Te at 2.73–2.82 Å
Te ×4; neighbours 2 Sn at 2.81–2.82 Å, 2 Ba at 3.66 Å
Te ×8; neighbours 1 Sn at 2.73 Å, 4 Ba at 3.59–3.66 Å
Te ×8; neighbours 1 Te at 2.80 Å, 4 Ba at 3.55–3.57 Å
Volume 284.4 Å³ per formula unit, formation energy -9.38 eV per formula unit